# Crystal structures (computed, ±5 kJ/mol per atom)

Hf6Cr5Si7
Space group Pnma (No. 62), 72 atoms in the conventional cell
Cell: a = 16.199 Å, b = 5.102 Å, c = 13.155 Å
Hf ×4 at 0.2905 0.2500 0.6810; neighbours 7 Si at 2.68–2.82 Å, 4 Cr at 2.97–3.46 Å, 6 Hf at 3.26–3.64 Å
Hf ×4 at 0.1503 0.2500 0.3168; neighbours 7 Si at 2.78–2.83 Å, 4 Cr at 2.96–3.22 Å, 6 Hf at 3.19–3.77 Å
Hf ×4 at 0.6757 0.2500 0.4682; neighbours 6 Si at 2.62–2.84 Å, 5 Cr at 2.87–3.37 Å, 6 Hf at 3.24–3.85 Å
Hf ×4 at 0.4429 0.2500 0.2306; neighbours 6 Si at 2.66–2.82 Å, 6 Cr at 2.81–3.05 Å, 4 Hf at 3.14–3.42 Å
Hf ×4 at 0.4381 0.2500 0.4726; neighbours 5 Si at 2.78–2.93 Å, 5 Cr at 2.95–3.02 Å, 7 Hf at 3.18–3.85 Å
Hf ×4 at 0.4653 0.2500 0.8502; neighbours 7 Si at 2.65–2.89 Å, 5 Hf at 3.14–3.60 Å, 5 Cr at 3.15–3.33 Å
Cr ×4 at 0.5629 0.2500 0.6430; neighbours 3 Si at 2.36–2.41 Å, 2 Cr at 2.38 Å, 7 Hf at 2.94–3.15 Å
Cr ×8 at 0.6852 0.5027 0.6624; neighbours 3 Cr at 2.38–2.58 Å, 4 Si at 2.43–2.48 Å, 5 Hf at 2.81–2.97 Å
Cr ×8 at 0.1307 0.5094 0.5387; neighbours 6 Si at 2.44–2.67 Å, 2 Cr at 2.45–2.65 Å, 6 Hf at 3.05–3.46 Å
Si ×8 at 0.5616 0.4943 0.3406; neighbours 1 Cr at 2.41 Å, 2 Si at 2.49–2.61 Å, 7 Hf at 2.71–2.93 Å
Si ×4 at 0.2596 0.2500 0.4802; neighbours 4 Cr at 2.43–2.59 Å, 5 Hf at 2.69–2.89 Å
Si ×4 at 0.7839 0.2500 0.3197; neighbours 4 Cr at 2.48–2.63 Å, 5 Hf at 2.62–2.82 Å
Si ×4 at 0.1253 0.2500 0.6947; neighbours 5 Cr at 2.36–2.48 Å, 4 Hf at 2.66–2.82 Å
Si ×4 at 0.8050 0.2500 0.6091; neighbours 4 Cr at 2.43–2.52 Å, 5 Hf at 2.65–2.83 Å
Si ×4 at 0.0156 0.2500 0.4504; neighbours 4 Cr at 2.56–2.67 Å, 5 Hf at 2.66–2.89 Å
Volume 271.8 Å³ per formula unit, formation energy -1148 kJ/mol

---

RbFeF4
Space group Pbcm (No. 57), 24 atoms in the conventional cell
Cell: a = 6.143 Å, b = 7.607 Å, c = 7.653 Å
Rb ×4 at 0.4873 0.2965 0.7500; neighbours 10 F at 2.76–3.48 Å
Fe ×4 at 0.0000 0.0000 0.5000; neighbours 6 F at 1.85–1.98 Å
F ×8 at 0.7130 0.0582 0.9522; neighbours 1 Fe at 1.85 Å, 3 Rb at 2.76–2.89 Å
F ×4 at 0.0902 0.2500 0.5000; neighbours 2 Fe at 1.98 Å, 2 Rb at 3.12 Å
F ×4 at 0.0716 0.9851 0.7500; neighbours 2 Fe at 1.97 Å, 2 Rb at 3.07–3.48 Å
Volume 89.4 Å³ per formula unit, formation energy -1625 kJ/mol

---

SrNpP2O8
Space group Cmce (No. 64), 96 atoms in the conventional cell
Cell: a = 10.480 Å, b = 8.913 Å, c = 13.237 Å
Sr ×8 at 0.2500 0.5184 0.2500; neighbours 10 O at 2.60–2.77 Å
Np ×8 at 0.5000 0.2273 0.0928; neighbours 8 O at 2.20–2.52 Å
P ×8 at 0.5000 0.3186 0.3182; neighbours 4 O at 1.52–1.54 Å
P ×8 at 0.2265 0.5000 0.5000; neighbours 4 O at 1.53 Å
O ×16 at 0.6161 0.2633 0.2576; neighbours 1 P at 1.54 Å, 1 Np at 2.52 Å, 2 Sr at 2.60–2.67 Å
O ×8 at 0.5000 0.2620 0.4264; neighbours 1 P at 1.52 Å, 1 Np at 2.20 Å
O ×8 at 0.5000 0.4912 0.3146; neighbours 1 P at 1.54 Å, 1 Np at 2.44 Å, 2 Sr at 2.77 Å
O ×16 at 0.1436 0.5817 0.5781; neighbours 1 P at 1.53 Å, 1 Np at 2.28 Å, 1 Sr at 2.69 Å
O ×16 at 0.3101 0.6056 0.4370; neighbours 1 P at 1.53 Å, 1 Np at 2.30 Å, 1 Sr at 2.67 Å
Volume 154.6 Å³ per formula unit, formation energy -3659 kJ/mol

---

SrHg2In
Space group Fm-3m (No. 225), 16 atoms in the conventional cell
Cell: a = 7.417 Å
Sr ×4 at 0.0000 0.5000 0.0000; neighbours 8 Hg at 3.21 Å, 6 In at 3.71 Å
In ×4 at 0.0000 0.0000 0.0000; neighbours 8 Hg at 3.21 Å, 6 Sr at 3.71 Å
Hg ×8 at 0.7500 0.2500 0.2500; neighbours 4 In at 3.21 Å, 4 Sr at 3.21 Å
Volume 102.0 Å³ per formula unit, formation energy -186 kJ/mol
Same arrangement of atoms: Mg2PmSc, MgYZn2, TcAuAl2, ErLuZn2

---

La2RuSn4
Space group Amm2 (No. 38), 14 atoms in the conventional cell
Cell: a = 4.577 Å, b = 4.658 Å, c = 17.133 Å
La ×2 at 0.5000 0.5000 0.3969; neighbours 10 Sn at 3.26–3.42 Å, 1 Ru at 3.50 Å, 6 La at 4.20–4.66 Å
La ×2 at 0.0000 0.0000 0.1023; neighbours 10 Sn at 3.42–3.78 Å, 4 Ru at 3.61 Å, 6 La at 4.20–4.66 Å
Sn ×2 at 0.5000 0.5000 0.0429; neighbours 1 Ru at 2.57 Å, 2 Sn at 3.01 Å, 6 La at 3.42 Å
Sn ×2 at 0.0000 0.0000 0.4286; neighbours 2 Sn at 3.01 Å, 6 La at 3.31–3.78 Å
Sn ×2 at 0.5000 0.0000 0.2603; neighbours 2 Ru at 2.60 Å, 4 Sn at 3.27 Å, 4 La at 3.30–3.54 Å
Sn ×2 at 0.0000 0.5000 0.2615; neighbours 2 Ru at 2.57 Å, 4 La at 3.26–3.59 Å, 4 Sn at 3.27 Å
Ru ×2 at 0.5000 0.5000 0.1927; neighbours 5 Sn at 2.57–2.60 Å, 5 La at 3.50–3.61 Å
Volume 182.6 Å³ per formula unit, formation energy -463 kJ/mol

---

Rb4Au7Sn2
Space group R-3m (No. 166), 39 atoms in the conventional cell
Cell: a = 6.764 Å, c = 28.896 Å
Rb ×6 at 0.6667 0.3333 0.0175; neighbours 12 Au at 3.59–3.94 Å, 4 Rb at 3.68–4.03 Å, 1 Sn at 3.90 Å
Rb ×6 at 0.0000 0.0000 0.1883; neighbours 9 Au at 3.58–3.93 Å, 4 Rb at 3.68–4.10 Å, 6 Sn at 3.99–4.41 Å
Sn ×6 at 0.3333 0.6667 0.1173; neighbours 3 Au at 2.59 Å, 1 Sn at 2.85 Å, 7 Rb at 3.90–4.41 Å
Au ×18 at 0.1355 0.2711 0.0772; neighbours 1 Sn at 2.59 Å, 3 Au at 2.74 Å, 6 Rb at 3.58–3.93 Å
Au ×3 at 0.6667 0.3333 0.3333; neighbours 6 Au at 2.74 Å, 6 Rb at 3.94 Å
Volume 381.7 Å³ per formula unit, formation energy -287 kJ/mol
Same arrangement of atoms: Cs4Au7Sn2

---

# Crystal structures (±0.05 eV per atom)

Ca6Mn3AlSi4O24
Space group C2/c (No. 15), 152 atoms in the conventional cell
Cell: a = 16.894 Å, b = 12.074 Å, c = 11.905 Å, β = 134.40 °
Ca ×8 at 0.6208 0.2473 0.6215; neighbours 8 O at 2.35–2.53 Å
Ca ×4 at 0.0000 0.1321 0.2500; neighbours 8 O at 2.36–2.51 Å
Ca ×4 at 0.0000 0.6337 0.2500; neighbours 8 O at 2.34–2.49 Å
Ca ×8 at 0.2557 0.0002 0.3850; neighbours 8 O at 2.28–2.64 Å
Mn ×4 at 0.2500 0.2500 0.5000; neighbours 6 O at 1.73–2.01 Å
Mn ×4 at 0.5000 0.0000 0.5000; neighbours 6 O at 1.73–2.00 Å
Mn ×4 at 0.2500 0.2500 0.0000; neighbours 6 O at 1.73–2.01 Å
Al ×4 at 0.5000 0.5000 0.5000; neighbours 6 O at 1.84–1.99 Å
Si ×8 at 0.3725 0.2513 0.3731; neighbours 4 O at 1.63–1.65 Å
Si ×4 at 0.0000 0.3803 0.2500; neighbours 4 O at 1.63 Å
Si ×4 at 0.5000 0.3850 0.2500; neighbours 4 O at 1.63–1.65 Å
O ×8 at 0.9024 0.1991 0.6057; neighbours 1 Si at 1.65 Å, 1 Mn at 2.01 Å, 2 Ca at 2.40–2.53 Å
O ×8 at 0.5444 0.3474 0.9989; neighbours 1 Si at 1.63 Å, 1 Al at 1.99 Å, 2 Ca at 2.39–2.51 Å
O ×8 at 0.5979 0.2024 0.8013; neighbours 1 Si at 1.64 Å, 1 Mn at 2.01 Å, 2 Ca at 2.39–2.49 Å
O ×8 at 0.4543 0.8478 0.9075; neighbours 1 Si at 1.65 Å, 1 Mn at 2.00 Å, 2 Ca at 2.39–2.49 Å
O ×8 at 0.0401 0.0316 0.6897; neighbours 1 Si at 1.63 Å, 1 Al at 1.89 Å, 2 Ca at 2.36–2.64 Å
O ×8 at 0.2132 0.7067 0.1152; neighbours 1 Si at 1.64 Å, 1 Mn at 1.93 Å, 2 Ca at 2.39–2.55 Å
O ×8 at 0.4561 0.0350 0.6091; neighbours 1 Si at 1.63 Å, 1 Mn at 1.94 Å, 2 Ca at 2.40–2.47 Å
O ×8 at 0.7868 0.2055 0.6897; neighbours 1 Si at 1.65 Å, 1 Mn at 1.95 Å, 2 Ca at 2.36–2.57 Å
O ×8 at 0.6930 0.8800 0.9261; neighbours 1 Mn at 1.73 Å, 2 Ca at 2.28–2.34 Å
O ×8 at 0.3686 0.0536 0.8520; neighbours 1 Mn at 1.73 Å, 2 Ca at 2.29–2.35 Å
O ×8 at 0.3051 0.3811 0.5381; neighbours 1 Mn at 1.73 Å, 2 Ca at 2.29–2.37 Å
O ×8 at 0.1409 0.0574 0.1295; neighbours 1 Al at 1.84 Å, 2 Ca at 2.29–2.37 Å
Volume 433.8 Å³ per formula unit, formation energy -100.16 eV per formula unit

---

Li2FeB2O6
Space group P2_1/c (No. 14), 44 atoms in the conventional cell
Cell: a = 5.108 Å, b = 8.811 Å, c = 10.620 Å, β = 116.37 °
Li ×4 at 0.9316 0.6595 0.6182; neighbours 5 O at 1.95–2.09 Å
Li ×4 at 0.4513 0.9857 0.1169; neighbours 5 O at 1.92–2.12 Å
Fe ×4 at 0.5079 0.3127 0.1347; neighbours 5 O at 1.82–1.89 Å
B ×4 at 0.9573 0.3291 0.6208; neighbours 3 O at 1.33–1.40 Å
B ×4 at 0.4547 0.6500 0.1277; neighbours 3 O at 1.34–1.40 Å
O ×4 at 0.3829 0.3204 0.9455; neighbours 1 B at 1.39 Å, 1 Fe at 1.82 Å, 1 Li at 2.02 Å
O ×4 at 0.7948 0.6733 0.4017; neighbours 1 B at 1.39 Å, 1 Fe at 1.88 Å, 2 Li at 2.03–2.09 Å
O ×4 at 0.2117 0.9510 0.9050; neighbours 1 B at 1.33 Å, 3 Li at 1.92–2.05 Å
O ×4 at 0.6392 0.2798 0.3278; neighbours 1 B at 1.40 Å, 1 Fe at 1.88 Å, 2 Li at 2.02–2.07 Å
O ×4 at 0.1093 0.6909 0.8340; neighbours 1 B at 1.40 Å, 1 Fe at 1.83 Å, 1 Li at 2.07 Å
O ×4 at 0.5920 0.0113 0.3355; neighbours 1 B at 1.34 Å, 1 Fe at 1.89 Å, 1 Li at 2.12 Å
Volume 107.1 Å³ per formula unit, formation energy -23.97 eV per formula unit

---

KHgH2Cl3O
Space group Pnma (No. 62), 32 atoms in the conventional cell
Cell: a = 8.388 Å, b = 4.260 Å, c = 17.504 Å
K ×4 at 0.4094 0.7500 0.6870; neighbours 2 O at 2.81 Å, 7 Cl at 3.11–3.42 Å
Hg ×4 at 0.0585 0.7500 0.4010; neighbours 6 Cl at 2.39–3.16 Å
H ×4 at 0.1190 0.7500 0.0460; neighbours 1 O at 0.96 Å
H ×4 at 0.4377 0.7500 0.4410; neighbours 1 O at 0.96 Å
Cl ×4 at 0.1762 0.7500 0.5269; neighbours 3 Hg at 2.41–3.16 Å, 1 K at 3.42 Å
Cl ×4 at 0.3825 0.7500 0.2063; neighbours 1 Hg at 2.39 Å, 4 K at 3.26–3.33 Å
Cl ×4 at 0.2688 0.7500 0.8568; neighbours 2 Hg at 2.69 Å, 2 K at 3.11–3.20 Å
O ×4 at 0.0387 0.7500 0.0854; neighbours 2 H at 0.96 Å, 2 K at 2.81 Å
Volume 156.4 Å³ per formula unit, formation energy -10.33 eV per formula unit

---

TiMoP3O12
Space group Cc (No. 9), 68 atoms in the conventional cell
Cell: a = 14.721 Å, b = 8.581 Å, c = 8.674 Å, β = 124.22 °
Ti ×4 at 0.6139 0.2457 0.5802; neighbours 6 O at 1.88–1.96 Å
Mo ×4 at 0.3869 0.2508 0.9196; neighbours 6 O at 1.84–2.00 Å
P ×4 at 0.1433 0.3969 0.7561; neighbours 4 O at 1.51–1.54 Å
P ×4 at 0.3571 0.8938 0.7479; neighbours 4 O at 1.50–1.56 Å
P ×4 at 0.5031 0.4738 0.7509; neighbours 4 O at 1.50–1.58 Å
O ×4 at 0.3463 0.1400 0.0612; neighbours 1 P at 1.56 Å, 1 Mo at 1.90 Å
O ×4 at 0.4148 0.4357 0.0807; neighbours 1 P at 1.52 Å, 1 Mo at 2.00 Å
O ×4 at 0.1462 0.5723 0.7350; neighbours 1 P at 1.52 Å, 1 Ti at 1.88 Å
O ×4 at 0.5369 0.1714 0.0922; neighbours 1 P at 1.52 Å, 1 Mo at 1.96 Å
O ×4 at 0.2357 0.3181 0.7517; neighbours 1 P at 1.54 Å, 1 Mo at 1.94 Å
O ×4 at 0.2609 0.8217 0.7402; neighbours 1 P at 1.51 Å, 1 Ti at 1.91 Å
O ×4 at 0.3515 0.0712 0.7561; neighbours 1 P at 1.53 Å, 1 Mo at 1.96 Å
O ×4 at 0.0787 0.9258 0.4163; neighbours 1 P at 1.50 Å, 1 Ti at 1.96 Å
O ×4 at 0.4353 0.3674 0.8008; neighbours 1 P at 1.58 Å, 1 Mo at 1.84 Å
O ×4 at 0.1575 0.6355 0.4401; neighbours 1 P at 1.51 Å, 1 Ti at 1.91 Å
O ×4 at 0.5664 0.3642 0.7093; neighbours 1 P at 1.50 Å, 1 Ti at 1.91 Å
O ×4 at 0.4641 0.1713 0.4077; neighbours 1 P at 1.50 Å, 1 Ti at 1.95 Å
Volume 226.5 Å³ per formula unit, formation energy -42.50 eV per formula unit

---

Li7CoMn4O12
Space group P-1 (No. 2), 24 atoms in the conventional cell
Cell: a = 2.876 Å, b = 7.497 Å, c = 9.561 Å, α = 92.59 °, β = 96.42 °, γ = 98.95 °
Li ×1 at 0.0000 0.5000 0.0000; neighbours 6 O at 2.02–2.13 Å
Li ×2 at 0.4182 0.5711 0.7598; neighbours 6 O at 2.02–2.29 Å
Li ×2 at 0.7843 0.2595 0.7579; neighbours 6 O at 1.96–2.41 Å
Li ×2 at 0.9084 0.0839 0.2542; neighbours 6 O at 2.01–2.25 Å
Mn ×2 at 0.6691 0.8235 0.0036; neighbours 6 O at 1.78–2.02 Å
Mn ×2 at 0.8476 0.6702 0.5036; neighbours 6 O at 1.90–2.20 Å
Co ×1 at 0.5000 0.0000 0.5000; neighbours 6 O at 1.92 Å
O ×2 at 0.0867 0.7272 0.8904; neighbours 2 Mn at 1.90 Å, 4 Li at 2.02–2.29 Å
O ×2 at 0.1792 0.5374 0.3814; neighbours 3 Mn at 1.93–2.20 Å, 3 Li at 2.07–2.09 Å
O ×2 at 0.3699 0.3568 0.8816; neighbours 1 Mn at 1.78 Å, 5 Li at 1.96–2.13 Å
O ×2 at 0.4955 0.1997 0.3805; neighbours 2 Mn at 1.90–2.15 Å, 1 Co at 1.92 Å, 3 Li at 2.01–2.23 Å
O ×2 at 0.7331 0.0476 0.8927; neighbours 3 Mn at 1.94–2.02 Å, 3 Li at 2.09–2.25 Å
O ×2 at 0.9110 0.8814 0.3944; neighbours 2 Co at 1.93 Å, 1 Mn at 1.93 Å, 3 Li at 2.07–2.41 Å
Volume 201.9 Å³ per formula unit, formation energy -50.26 eV per formula unit

---

Mo2TeSe2S
Space group P3m1 (No. 156), 12 atoms in the conventional cell
Cell: a = 3.298 Å, c = 35.227 Å
Te ×1 at 0.3333 0.6667 0.4113; neighbours 3 Mo at 2.68 Å, 6 Te at 3.30 Å
Te ×1 at 0.3333 0.6667 0.5185; neighbours 3 Mo at 2.68 Å, 6 Te at 3.30 Å
Mo ×1 at 0.0000 0.0000 0.1016; neighbours 6 Se at 2.52 Å
Mo ×1 at 0.0000 0.0000 0.4649; neighbours 6 Te at 2.68 Å, 6 Mo at 3.30 Å
Mo ×1 at 0.3333 0.6667 0.2781; neighbours 6 S at 2.43 Å
Mo ×1 at 0.3333 0.6667 0.6583; neighbours 6 Se at 2.52 Å
Se ×1 at 0.0000 0.0000 0.7053; neighbours 3 Mo at 2.52 Å
Se ×1 at 0.3333 0.6667 0.0546; neighbours 3 Mo at 2.52 Å
Se ×1 at 0.3333 0.6667 0.1487; neighbours 3 Mo at 2.52 Å
Se ×1 at 0.0000 0.0000 0.6112; neighbours 3 Mo at 2.53 Å
S ×1 at 0.0000 0.0000 0.3212; neighbours 3 Mo at 2.43 Å
S ×1 at 0.0000 0.0000 0.2350; neighbours 3 Mo at 2.43 Å
Volume 166.0 Å³ per formula unit, formation energy -3.86 eV per formula unit

---

Li2CoAlO4
Space group C2/m (No. 12), 16 atoms in the conventional cell
Cell: a = 9.512 Å, b = 2.791 Å, c = 4.826 Å, β = 99.70 °
Li ×4 at 0.7557 0.5000 0.2548; neighbours 6 O at 2.05–2.11 Å
Al ×2 at 0.0000 0.5000 0.0000; neighbours 6 O at 1.89 Å
Co ×2 at 0.0000 0.0000 0.5000; neighbours 6 O at 1.91 Å
O ×4 at 0.8910 0.5000 0.6333; neighbours 1 Al at 1.89 Å, 2 Co at 1.91 Å, 3 Li at 2.05–2.11 Å
O ×4 at 0.8909 0.0000 0.1266; neighbours 2 Al at 1.90 Å, 1 Co at 1.92 Å, 3 Li at 2.06–2.11 Å
Volume 63.1 Å³ per formula unit, formation energy -19.53 eV per formula unit

---

BN
Space group Fmm2 (No. 42), 8 atoms in the conventional cell
Cell: a = 2.501 Å, b = 6.702 Å, c = 4.325 Å
B ×4 at 0.0000 0.5000 0.5001; neighbours 3 N at 1.44 Å
N ×4 at 0.0000 0.5000 0.1666; neighbours 3 B at 1.44 Å
Volume 18.1 Å³ per formula unit, formation energy -2.66 eV per formula unit